Relaxed crystal structures (calculated, from a machine-learned potential, ±0.7 kcal/mol per atom)

### Mg2SmV3S8
Space group R-3m (No. 166), 42 atoms in the conventional cell
Cell: a = 7.315 Å, c = 18.510 Å
Sm ×3 at 0.6667 0.3333 0.8333; neighbours 6 S at 2.71 Å
Mg ×6 at 0.0000 0.0000 0.8725; neighbours 4 S at 2.43–2.46 Å
V ×9 at 0.5000 0.0000 0.0000; neighbours 6 S at 2.45–2.51 Å
S ×6 at 0.0000 0.0000 0.7397; neighbours 1 Mg at 2.46 Å, 3 V at 2.51 Å
S ×18 at 0.5061 0.0122 0.7368; neighbours 1 Mg at 2.43 Å, 2 V at 2.45 Å, 1 Sm at 2.71 Å
Volume 286.0 Å³ per formula unit, formation energy -454 kcal/mol
Same arrangement of atoms: Mg2Cr3InS8, Mg2LaCr3S8, Mg2Mn3WS8, Li2Cr3BiO8

### Mg2Sm3WS8
Space group R-3m (No. 166), 42 atoms in the conventional cell
Cell: a = 7.857 Å, c = 18.646 Å
Sm ×9 at 0.8333 0.1667 0.6667; neighbours 6 S at 2.71–2.77 Å
Mg ×6 at 0.0000 0.0000 0.8747; neighbours 4 S at 2.39–2.50 Å
W ×3 at 0.6667 0.3333 0.8333; neighbours 6 S at 2.55 Å
S ×18 at 0.8224 0.1776 0.9096; neighbours 1 Mg at 2.50 Å, 1 W at 2.55 Å, 2 Sm at 2.77 Å
S ×6 at 0.6667 0.3333 0.5867; neighbours 1 Mg at 2.39 Å, 3 Sm at 2.71 Å
Volume 332.3 Å³ per formula unit, formation energy -546 kcal/mol
Same arrangement of atoms: Mg2Mn3AlS8, Mg2Dy3MoS8, Mg2InV3S8, Mg2Ga3MoS8

Relaxed crystal structures (±0.03 eV per atom)

MgSmWS4
Space group Imm2 (No. 44), 28 atoms in the conventional cell
Cell: a = 7.045 Å, b = 7.832 Å, c = 10.923 Å
Sm ×4 at 0.5000 0.7540 0.9937
Mg ×2 at 0.0000 0.0000 0.1408
Mg ×2 at 0.0000 0.5000 0.8852
W ×4 at 0.6991 0.5000 0.2488
S ×4 at 0.0000 0.7097 0.2439
S ×4 at 0.2508 0.5000 0.0255
S ×4 at 0.5000 0.7502 0.2498
S ×4 at 0.2301 0.0000 0.9752
Volume 150.7 Å³ per formula unit, formation energy -9.40 eV per formula unit

---

Mg2SnS4
Space group Pnma (No. 62), 28 atoms in the conventional cell
Cell: a = 12.891 Å, b = 7.474 Å, c = 6.195 Å
Mg ×4 at 0.5000 0.5000 0.5000
Mg ×4 at 0.7302 0.7500 0.9982
Sn ×4 at 0.9097 0.7500 0.4239
S ×4 at 0.9076 0.7500 0.8029
S ×4 at 0.0754 0.7500 0.2486
S ×8 at 0.8313 0.5035 0.2413
Volume 149.2 Å³ per formula unit, formation energy -8.48 eV per formula unit